Reactions of Lu2O3 with oxides of group 14 (computed, from a machine-learned potential, ±4 kcal/mol)

element,reaction,energy per formula unit of product (kcal/mol)
Si,2 SiO2 + Lu2O3 ⟶ Lu2Si2O7,-22
Ge,2 GeO2 + Lu2O3 ⟶ Lu2Ge2O7,-26
Sn,2 SnO2 + Lu2O3 ⟶ Lu2Sn2O7,-10
Pb,2 PbO2 + Lu2O3 ⟶ Pb2Lu2O7,-1

Reactions of MgO with oxides of group 13 (±0.12 eV)

element: Al, Ga, In
reaction: Al2O3 + MgO → MgAl2O4, Ga2O3 + MgO → MgGa2O4, In2O3 + MgO → MgIn2O4
energy per formula unit of product (eV): -0.28, -0.30, 0.23
change in volume (%): 8.3, -0.6, 4.5